K2XACl6, space group Fm-3m: volume per formula unit in Å³ (calculated, from a machine-learned potential, ±2%)

A \ X  Cu     Ag     Au
Ce            311.3  312.6
Pr            307.6  309.4
Sm     273.8  300.3  301.9
Tb     268.1  294.4
Er     263.3         290.1
Tm     261.6  286.8


Reactions of solids, 0 K

KCl + AgF -> KF + AgCl   -55 ± 3 kJ/mol
AlF3 + YBr3 -> AlBr3 + YF3   117 ± 6 kJ/mol